## Relaxed crystal structures (calculated, machine-learned potential, ±3 kJ/mol per atom)

Cu6La6O17
Space group C2/m (No. 12), 58 atoms in the conventional cell
Cell: a = 6.682 Å, b = 11.681 Å, c = 10.492 Å, β = 96.93 °
La ×4 at 0.5424 0.0000 0.7405
La ×8 at 0.9535 0.8335 0.2407
Cu ×4 at 0.5000 0.8367 0.0000
Cu ×2 at 0.0000 0.0000 0.5000
Cu ×2 at 0.0000 0.0000 0.0000
Cu ×4 at 0.7500 0.7500 0.5000
O ×8 at 0.6954 0.8308 0.6419
O ×4 at 0.3111 0.5000 0.3575
O ×4 at 0.0000 0.8333 0.5000
O ×4 at 0.0000 0.8319 0.0000
O ×2 at 0.0000 0.5000 0.0000
O ×4 at 0.6121 0.5000 0.1676
O ×8 at 0.9017 0.6630 0.8304
Volume 406.5 Å³ per formula unit, formation energy -6281 kJ/mol

BiXeF7
Space group P2_1/c (No. 14), 36 atoms in the conventional cell
Cell: a = 5.147 Å, b = 9.838 Å, c = 12.390 Å, β = 90.88 °
Bi ×4 at 0.3884 0.0203 0.2185
Xe ×4 at 0.9925 0.7343 0.0243
F ×4 at 0.2125 0.9077 0.0933
F ×4 at 0.0659 0.1270 0.2190
F ×4 at 0.7946 0.5893 0.9616
F ×4 at 0.5102 0.1373 0.1011
F ×4 at 0.5379 0.1312 0.3362
F ×4 at 0.2373 0.8907 0.3198
F ×4 at 0.6931 0.9036 0.2021
Volume 156.8 Å³ per formula unit, formation energy -1178 kJ/mol

BaNbS3
Space group P6_3/mmc (No. 194), 10 atoms in the conventional cell
Cell: a = 6.821 Å, c = 5.671 Å
Ba ×2 at 0.6667 0.3333 0.2500
Nb ×2 at 0.0000 0.0000 0.0000
S ×6 at 0.8278 0.1722 0.7500
Volume 114.2 Å³ per formula unit, formation energy -825 kJ/mol

LiCo2OF3
Space group Pm (No. 6), 28 atoms in the conventional cell
Cell: a = 6.023 Å, b = 6.037 Å, c = 8.341 Å, β = 90.22 °
Li ×1 at 0.9812 0.5000 0.4996
Li ×1 at 0.5055 0.5000 0.5097
Li ×2 at 0.7514 0.7333 0.7405
Co ×1 at 0.0148 0.0000 0.0015
Co ×2 at 0.2218 0.2576 0.2435
Co ×1 at 0.2542 0.0000 0.6251
Co ×1 at 0.2519 0.5000 0.8811
Co ×1 at 0.4849 0.0000 0.9910
Co ×1 at 0.7685 0.0000 0.3812
Co ×1 at 0.7619 0.5000 0.1336
O ×1 at 0.0138 0.0000 0.2434
O ×1 at 0.0091 0.5000 0.2654
O ×2 at 0.2588 0.2325 0.0043
F ×2 at 0.2584 0.2669 0.4983
F ×1 at 0.4861 0.0000 0.2548
F ×1 at 0.4867 0.5000 0.2627
F ×1 at 0.5303 0.0000 0.7448
F ×1 at 0.5206 0.5000 0.7422
F ×2 at 0.7446 0.7336 0.5118
F ×2 at 0.7464 0.7674 0.9878
F ×1 at 0.9834 0.0000 0.7506
F ×1 at 0.9833 0.5000 0.7405
Volume 75.8 Å³ per formula unit, formation energy -1469 kJ/mol